Relaxed crystal structures (computed, from a machine-learned potential, ±0.7 kcal/mol per atom)

CaNd2Mn3O9
Space group Pnma (No. 62), 60 atoms in the conventional cell
Cell: a = 16.315 Å, b = 7.611 Å, c = 5.365 Å
Ca ×4 at 0.6517 0.7500 0.5071; neighbours 10 O at 2.35–3.12 Å
Nd ×4 at 0.3179 0.7500 0.5126; neighbours 12 O at 2.35–3.28 Å
Nd ×4 at 0.9877 0.7500 0.5062; neighbours 12 O at 2.35–3.24 Å
Mn ×8 at 0.6671 0.5008 0.9971; neighbours 6 O at 1.94–1.96 Å
Mn ×4 at 0.0000 0.5000 0.0000; neighbours 6 O at 1.94–1.98 Å
O ×8 at 0.5689 0.5348 0.7914; neighbours 2 Mn at 1.94–1.96 Å, 3 Nd at 2.37–3.28 Å, 1 Ca at 2.61 Å
O ×8 at 0.2366 0.5406 0.7932; neighbours 2 Mn at 1.95 Å, 1 Ca at 2.37 Å, 2 Nd at 2.56–2.66 Å
O ×8 at 0.9043 0.5442 0.7829; neighbours 2 Mn at 1.96–1.98 Å, 3 Nd at 2.38–3.24 Å, 1 Ca at 2.70 Å
O ×4 at 0.5050 0.7500 0.4277; neighbours 2 Mn at 1.94 Å, 3 Nd at 2.35–3.09 Å, 1 Ca at 2.43 Å
O ×4 at 0.1715 0.7500 0.4259; neighbours 2 Mn at 1.94 Å, 2 Ca at 2.35–3.06 Å, 2 Nd at 2.43–3.03 Å
O ×4 at 0.8405 0.7500 0.4201; neighbours 2 Mn at 1.96 Å, 3 Nd at 2.35–3.07 Å, 1 Ca at 3.12 Å
Volume 166.6 Å³ per formula unit, formation energy -991 kcal/mol

Ca6Nd6ScMn11O36
Space group P1 (No. 1), 60 atoms in the conventional cell
Cell: a = 5.360 Å, b = 5.420 Å, c = 22.749 Å, α = 89.93 °, β = 89.79 °, γ = 89.93 °
Ca ×1 at 0.0037 0.9561 0.7431; neighbours 10 O at 2.33–3.09 Å
Ca ×1 at 0.4935 0.4599 0.4167; neighbours 10 O at 2.35–3.05 Å
Ca ×1 at 0.4891 0.4551 0.7443; neighbours 10 O at 2.33–3.08 Å
Ca ×1 at 0.5118 0.5438 0.2567; neighbours 10 O at 2.33–3.09 Å
Ca ×1 at 0.9974 0.0451 0.2559; neighbours 10 O at 2.33–3.08 Å
Ca ×1 at 0.9915 0.0399 0.5833; neighbours 10 O at 2.34–3.05 Å
Nd ×1 at 0.0132 0.9623 0.0909; neighbours 11 O at 2.32–3.23 Å
Nd ×1 at 0.0073 0.9621 0.4176; neighbours 12 O at 2.35–3.19 Å
Nd ×1 at 0.4933 0.4577 0.0900; neighbours 11 O at 2.33–3.28 Å
Nd ×1 at 0.5053 0.5383 0.5825; neighbours 12 O at 2.35–3.20 Å
Nd ×1 at 0.5069 0.5422 0.9102; neighbours 11 O at 2.33–3.28 Å
Nd ×1 at 0.9872 0.0375 0.9090; neighbours 11 O at 2.32–3.22 Å
Sc ×1 at 0.0002 0.4999 1.0000; neighbours 6 O at 2.04–2.07 Å
Mn ×1 at 0.9998 0.5043 0.1741; neighbours 6 O at 1.86–1.97 Å
Mn ×1 at 0.0000 0.4983 0.4999; neighbours 6 O at 1.91–1.96 Å
Mn ×1 at 0.0004 0.4960 0.8259; neighbours 6 O at 1.86–1.97 Å
Mn ×1 at 0.5099 0.0029 0.1741; neighbours 6 O at 1.88–2.02 Å
Mn ×1 at 0.5000 0.0017 0.5001; neighbours 6 O at 1.91–1.96 Å
Mn ×1 at 0.4905 0.9968 0.8259; neighbours 6 O at 1.88–2.02 Å
Mn ×1 at 0.5002 1.0000 1.0000; neighbours 6 O at 1.90–2.13 Å
Mn ×1 at 0.5026 0.0020 0.3350; neighbours 6 O at 1.89–1.96 Å
Mn ×1 at 0.4977 0.9996 0.6649; neighbours 6 O at 1.89–1.95 Å
Mn ×1 at 0.0012 0.5008 0.3351; neighbours 6 O at 1.91–1.96 Å
Mn ×1 at 0.9990 0.4976 0.6650; neighbours 6 O at 1.91–1.96 Å
O ×1 at 0.0825 0.4826 0.2533; neighbours 2 Mn at 1.86–1.91 Å, 4 Ca at 2.33–3.08 Å
O ×1 at 0.0737 0.4813 0.9107; neighbours 1 Mn at 1.97 Å, 1 Sc at 2.07 Å, 4 Nd at 2.35–3.06 Å
O ×1 at 0.0702 0.4835 0.5823; neighbours 2 Mn at 1.91 Å, 2 Nd at 2.35–3.04 Å, 2 Ca at 2.44–3.04 Å
O ×1 at 0.2145 0.2220 0.1565; neighbours 2 Mn at 1.95–2.02 Å, 2 Nd at 2.32–2.48 Å, 1 Ca at 2.71 Å
O ×1 at 0.2154 0.2152 0.3484; neighbours 2 Mn at 1.95 Å, 1 Nd at 2.36 Å, 2 Ca at 2.53–2.58 Å
O ×1 at 0.2138 0.2136 0.4878; neighbours 2 Mn at 1.94 Å, 2 Nd at 2.38–3.20 Å, 2 Ca at 2.57–2.65 Å
O ×1 at 0.2128 0.1945 0.0160; neighbours 1 Mn at 1.90 Å, 1 Sc at 2.04 Å, 3 Nd at 2.37–2.85 Å
O ×1 at 0.1943 0.2042 0.8161; neighbours 2 Mn at 1.90–1.96 Å, 2 Ca at 2.37–2.64 Å, 2 Nd at 2.55–3.28 Å
O ×1 at 0.2125 0.2143 0.6763; neighbours 2 Mn at 1.93 Å, 3 Ca at 2.35–2.61 Å, 1 Nd at 3.17 Å
O ×1 at 0.3092 0.7100 0.0148; neighbours 1 Mn at 1.91 Å, 1 Sc at 2.04 Å, 3 Nd at 2.40–2.76 Å
O ×1 at 0.2852 0.7143 0.1559; neighbours 2 Mn at 1.95–2.02 Å, 2 Nd at 2.33–2.48 Å, 1 Ca at 2.76 Å
O ×1 at 0.2869 0.7139 0.4875; neighbours 2 Mn at 1.95 Å, 1 Ca at 2.39 Å, 2 Nd at 2.57–2.64 Å
O ×1 at 0.2837 0.7198 0.3499; neighbours 2 Mn at 1.96 Å, 2 Ca at 2.36–2.62 Å, 1 Nd at 2.50 Å
O ×1 at 0.2874 0.7098 0.6753; neighbours 2 Mn at 1.94 Å, 2 Ca at 2.35–2.54 Å, 1 Nd at 2.58 Å
O ×1 at 0.2873 0.6966 0.8168; neighbours 2 Mn at 1.89–1.97 Å, 2 Ca at 2.36–2.67 Å, 2 Nd at 2.57–3.22 Å
O ×1 at 0.4270 0.9798 0.2541; neighbours 2 Mn at 1.88 Å, 4 Ca at 2.33–3.09 Å
O ×1 at 0.4251 0.9843 0.5821; neighbours 2 Mn at 1.91–1.93 Å, 2 Ca at 2.34–3.05 Å, 2 Nd at 2.45–3.03 Å
O ×1 at 0.4185 0.9820 0.9088; neighbours 2 Mn at 1.93–2.12 Å, 4 Nd at 2.33–3.07 Å
O ×1 at 0.5818 0.0184 0.0912; neighbours 2 Mn at 1.93–2.13 Å, 4 Nd at 2.33–3.08 Å
O ×1 at 0.5724 0.0166 0.4179; neighbours 2 Mn at 1.91 Å, 2 Nd at 2.35–3.04 Å, 2 Ca at 2.44–3.05 Å
O ×1 at 0.5742 0.0175 0.7459; neighbours 2 Mn at 1.88 Å, 4 Ca at 2.33–3.08 Å
O ×1 at 0.7125 0.3041 0.1834; neighbours 2 Mn at 1.90–1.97 Å, 2 Ca at 2.37–2.65 Å, 2 Nd at 2.57–3.23 Å
O ×1 at 0.7174 0.2858 0.3237; neighbours 2 Mn at 1.94 Å, 3 Ca at 2.35–2.61 Å, 1 Nd at 3.17 Å
O ×1 at 0.7132 0.2860 0.5122; neighbours 2 Mn at 1.94 Å, 2 Nd at 2.38–3.19 Å, 2 Ca at 2.57–2.65 Å
O ×1 at 0.7116 0.2850 0.6515; neighbours 2 Mn at 1.95 Å, 1 Nd at 2.36 Å, 2 Ca at 2.53–2.59 Å
O ×1 at 0.6912 0.2898 0.9852; neighbours 1 Mn at 1.91 Å, 1 Sc at 2.04 Å, 3 Nd at 2.40–2.76 Å
O ×1 at 0.7145 0.2859 0.8439; neighbours 2 Mn at 1.95–2.02 Å, 2 Nd at 2.33–2.48 Å, 1 Ca at 2.73 Å
O ×1 at 0.7923 0.7903 0.3247; neighbours 2 Mn at 1.94 Å, 2 Ca at 2.36–2.54 Å, 1 Nd at 2.59 Å
O ×1 at 0.8057 0.7956 0.1836; neighbours 2 Mn at 1.90–1.95 Å, 2 Ca at 2.37–2.66 Å, 2 Nd at 2.55–3.28 Å
O ×1 at 0.7877 0.8055 0.9840; neighbours 1 Mn at 1.90 Å, 1 Sc at 2.04 Å, 3 Nd at 2.37–2.85 Å
O ×1 at 0.7851 0.7775 0.8437; neighbours 2 Mn at 1.95–2.02 Å, 2 Nd at 2.32–2.47 Å, 1 Ca at 2.74 Å
O ×1 at 0.7863 0.7865 0.5125; neighbours 2 Mn at 1.95 Å, 1 Ca at 2.39 Å, 2 Nd at 2.57–2.64 Å
O ×1 at 0.7800 0.7801 0.6502; neighbours 2 Mn at 1.95 Å, 2 Ca at 2.36–2.62 Å, 1 Nd at 2.51 Å
O ×1 at 0.9265 0.5182 0.0893; neighbours 1 Mn at 1.97 Å, 1 Sc at 2.07 Å, 4 Nd at 2.35–3.06 Å
O ×1 at 0.9274 0.5157 0.4177; neighbours 2 Mn at 1.91 Å, 2 Ca at 2.35–3.05 Å, 2 Nd at 2.46–3.03 Å
O ×1 at 0.9186 0.5201 0.7467; neighbours 2 Mn at 1.86–1.91 Å, 4 Ca at 2.33–3.09 Å
Volume 660.9 Å³ per formula unit, formation energy -3958 kcal/mol

Sr3CaNdMn5O15
Space group P1 (No. 1), 50 atoms in the conventional cell
Cell: a = 5.386 Å, b = 9.238 Å, c = 11.898 Å, α = 97.35 °, β = 102.84 °, γ = 106.05 °
Sr ×1 at 0.9479 0.5516 0.3500; neighbours 12 O at 2.52–2.94 Å
Sr ×1 at 0.3450 0.1486 0.5502; neighbours 12 O at 2.51–2.97 Å
Sr ×1 at 0.4556 0.0519 0.8530; neighbours 12 O at 2.50–2.91 Å
Sr ×1 at 0.8517 0.6500 0.0499; neighbours 12 O at 2.52–2.96 Å
Sr ×1 at 0.6501 0.8502 0.4480; neighbours 12 O at 2.51–2.88 Å
Sr ×1 at 0.0497 0.4477 0.6506; neighbours 12 O at 2.51–2.96 Å
Ca ×1 at 0.1509 0.3523 0.9509; neighbours 12 O at 2.41–2.98 Å
Ca ×1 at 0.5512 0.9527 0.1542; neighbours 12 O at 2.40–3.00 Å
Nd ×1 at 0.7522 0.7493 0.7485; neighbours 12 O at 2.41–2.99 Å
Nd ×1 at 0.2427 0.2492 0.2479; neighbours 12 O at 2.39–3.00 Å
Mn ×1 at 0.4991 0.4996 0.4995; neighbours 6 O at 1.90–1.92 Å
Mn ×1 at 0.6991 0.3000 0.0987; neighbours 6 O at 1.88–1.91 Å
Mn ×1 at 0.0971 0.8997 0.2977; neighbours 6 O at 1.90–1.93 Å
Mn ×1 at 0.9023 0.1015 0.7019; neighbours 6 O at 1.90–1.94 Å
Mn ×1 at 0.3014 0.6997 0.9024; neighbours 6 O at 1.88–1.94 Å
Mn ×1 at 0.5986 0.3988 0.8011; neighbours 6 O at 1.90–1.94 Å
Mn ×1 at 0.7977 0.1989 0.3991; neighbours 6 O at 1.89–1.92 Å
Mn ×1 at 0.2003 0.8016 0.6004; neighbours 6 O at 1.88–1.93 Å
Mn ×1 at 0.0030 0.9999 0.0009; neighbours 6 O at 1.89–1.92 Å
Mn ×1 at 0.3998 0.6014 0.1986; neighbours 6 O at 1.89–1.93 Å
O ×1 at 0.1471 0.3495 0.4492; neighbours 2 Mn at 1.92 Å, 3 Sr at 2.67 Å, 1 Nd at 2.67 Å
O ×1 at 0.3559 0.1462 0.0641; neighbours 2 Mn at 1.91 Å, 1 Nd at 2.54 Å, 2 Ca at 2.55–2.80 Å, 1 Sr at 2.77 Å
O ×1 at 0.7509 0.7474 0.2493; neighbours 2 Mn at 1.91 Å, 3 Sr at 2.62–2.66 Å, 1 Ca at 2.68 Å
O ×1 at 0.5539 0.9455 0.6608; neighbours 2 Mn at 1.91–1.94 Å, 1 Nd at 2.56 Å, 3 Sr at 2.59–2.78 Å
O ×1 at 0.9467 0.5565 0.8532; neighbours 2 Mn at 1.91–1.94 Å, 2 Sr at 2.60–2.72 Å, 1 Nd at 2.62 Å, 1 Ca at 2.69 Å
O ×1 at 0.2520 0.2491 0.7474; neighbours 2 Mn at 1.90 Å, 3 Sr at 2.62–2.68 Å, 1 Ca at 2.71 Å
O ×1 at 0.4409 0.0568 0.3345; neighbours 2 Mn at 1.92 Å, 1 Ca at 2.50 Å, 1 Nd at 2.53 Å, 2 Sr at 2.80 Å
O ×1 at 0.8499 0.6491 0.5497; neighbours 2 Mn at 1.92 Å, 1 Nd at 2.64 Å, 3 Sr at 2.65–2.68 Å
O ×1 at 0.6588 0.8460 0.9398; neighbours 2 Mn at 1.91–1.94 Å, 1 Nd at 2.54 Å, 2 Sr at 2.65–2.67 Å, 1 Ca at 2.85 Å
O ×1 at 0.0484 0.4485 0.1473; neighbours 2 Mn at 1.91–1.93 Å, 1 Ca at 2.62 Å, 1 Nd at 2.64 Å, 2 Sr at 2.65–2.70 Å
O ×1 at 0.4223 0.5625 0.3534; neighbours 2 Mn at 1.90 Å, 3 Sr at 2.52–2.87 Å, 1 Nd at 2.81 Å
O ×1 at 0.6050 0.3642 0.9557; neighbours 2 Mn at 1.88–1.90 Å, 2 Ca at 2.41–2.98 Å, 2 Sr at 2.58–2.80 Å
O ×1 at 0.0053 0.9723 0.1557; neighbours 2 Mn at 1.89–1.91 Å, 2 Ca at 2.40–3.00 Å, 1 Nd at 2.50 Å, 1 Sr at 2.89 Å
O ×1 at 0.8175 0.1601 0.5530; neighbours 2 Mn at 1.90–1.91 Å, 4 Sr at 2.51–2.88 Å
O ×1 at 0.2106 0.7645 0.7563; neighbours 2 Mn at 1.91 Å, 2 Nd at 2.41–2.98 Å, 2 Sr at 2.59–2.84 Å
O ×1 at 0.5752 0.4371 0.6457; neighbours 2 Mn at 1.90 Å, 3 Sr at 2.52–2.87 Å, 1 Nd at 2.79 Å
O ×1 at 0.7886 0.2318 0.2426; neighbours 2 Mn at 1.91 Å, 2 Nd at 2.39–3.00 Å, 1 Ca at 2.51 Å, 1 Sr at 2.87 Å
O ×1 at 0.1780 0.8398 0.4457; neighbours 2 Mn at 1.90 Å, 4 Sr at 2.51–2.88 Å
O ×1 at 0.9768 0.0257 0.8441; neighbours 2 Mn at 1.89–1.92 Å, 1 Nd at 2.49 Å, 2 Sr at 2.50–2.91 Å, 1 Ca at 2.92 Å
O ×1 at 0.3690 0.6227 0.0406; neighbours 2 Mn at 1.88 Å, 2 Ca at 2.43–2.96 Å, 2 Sr at 2.52–2.89 Å
O ×1 at 0.3713 0.6494 0.5739; neighbours 2 Mn at 1.91 Å, 1 Nd at 2.44 Å, 3 Sr at 2.58–2.94 Å
O ×1 at 0.5440 0.4348 0.1715; neighbours 2 Mn at 1.90–1.93 Å, 1 Nd at 2.43 Å, 2 Sr at 2.54–2.96 Å, 1 Ca at 2.84 Å
O ×1 at 0.9574 0.0466 0.3655; neighbours 2 Mn at 1.89 Å, 2 Sr at 2.53–2.55 Å, 1 Ca at 2.79 Å, 1 Nd at 2.80 Å
O ×1 at 0.7745 0.2504 0.7752; neighbours 2 Mn at 1.90 Å, 1 Ca at 2.43 Å, 3 Sr at 2.56–2.97 Å
O ×1 at 0.1784 0.8495 0.9770; neighbours 2 Mn at 1.90 Å, 1 Ca at 2.44 Å, 2 Sr at 2.56–2.84 Å, 1 Nd at 2.99 Å
O ×1 at 0.6269 0.3506 0.4246; neighbours 2 Mn at 1.91 Å, 1 Nd at 2.46 Å, 3 Sr at 2.56–2.96 Å
O ×1 at 0.8621 0.1645 0.0303; neighbours 2 Mn at 1.91 Å, 2 Ca at 2.43–2.97 Å, 1 Sr at 2.54 Å, 1 Nd at 2.79 Å
O ×1 at 0.2541 0.7626 0.2290; neighbours 2 Mn at 1.90 Å, 1 Ca at 2.43 Å, 3 Sr at 2.54–2.93 Å
O ×1 at 0.0343 0.9502 0.6341; neighbours 2 Mn at 1.88–1.90 Å, 3 Sr at 2.53–2.90 Å, 1 Nd at 2.76 Å
O ×1 at 0.4488 0.5617 0.8272; neighbours 2 Mn at 1.91 Å, 1 Nd at 2.47 Å, 2 Sr at 2.51–2.88 Å, 1 Ca at 2.92 Å
Volume 271.6 Å³ per formula unit, formation energy -1523 kcal/mol

SrCaNdMnO6
Space group Pc (No. 7), 20 atoms in the conventional cell
Cell: a = 5.523 Å, b = 5.783 Å, c = 9.625 Å, β = 124.57 °
Sr ×2 at 0.2617 0.7026 0.7507; neighbours 9 O at 2.46–3.17 Å
Ca ×2 at 0.0007 0.7368 0.0017; neighbours 6 O at 2.24–2.28 Å
Nd ×2 at 0.7363 0.1844 0.7537; neighbours 8 O at 2.30–2.85 Å
Mn ×2 at 0.4984 0.7513 0.4997; neighbours 6 O at 1.87–1.91 Å
O ×2 at 0.8035 0.7932 0.7265; neighbours 1 Mn at 1.87 Å, 1 Ca at 2.24 Å, 1 Nd at 2.33 Å, 2 Sr at 2.46–3.17 Å
O ×2 at 0.1601 0.2812 0.7748; neighbours 1 Mn at 1.90 Å, 1 Ca at 2.25 Å, 1 Nd at 2.30 Å, 1 Sr at 2.54 Å
O ×2 at 0.4015 0.5320 0.0599; neighbours 1 Mn at 1.91 Å, 1 Ca at 2.28 Å, 1 Nd at 2.38 Å, 2 Sr at 2.72–2.80 Å
O ×2 at 0.6372 0.9852 0.9472; neighbours 1 Mn at 1.90 Å, 1 Ca at 2.27 Å, 1 Sr at 2.47 Å, 2 Nd at 2.50–2.85 Å
O ×2 at 0.7300 0.4170 0.9469; neighbours 1 Mn at 1.89 Å, 1 Ca at 2.24 Å, 1 Nd at 2.31 Å, 2 Sr at 2.73–2.81 Å
O ×2 at 0.2704 0.0558 0.0389; neighbours 1 Mn at 1.87 Å, 1 Ca at 2.27 Å, 1 Sr at 2.49 Å, 2 Nd at 2.61–2.76 Å
Volume 126.6 Å³ per formula unit, formation energy -642 kcal/mol